# Mg6YBi polymorphs (computed, ±5 kJ/mol)

1) Amm2, 196.2 Å³ per formula unit, relative energy 9.9 kJ/mol; a = 5.101 Å, b = 6.610 Å, c = 11.637 Å
   Y (0.500, 0.500, 0.321): 2 Bi at 3.20 Å, 10 Mg at 3.28–3.38 Å
   Mg (0.500, 0.229, 0.074): 7 Mg at 3.03–3.44 Å, 2 Bi at 3.26 Å, 2 Y at 3.31–3.38 Å
   Mg (0.500, 0.000, 0.340): 10 Mg at 3.12–3.44 Å, 2 Y at 3.31 Å
   Mg (0.000, 0.754, 0.425): 8 Mg at 3.09–3.46 Å, 2 Bi at 3.14–3.56 Å, 2 Y at 3.28 Å
   Mg (0.000, 0.000, 0.185): 10 Mg at 3.12–3.46 Å, 2 Bi at 3.32 Å
   Bi (0.000, 0.500, 0.155): 10 Mg at 3.14–3.56 Å, 2 Y at 3.20 Å

2) Amm2, 195.1 Å³ per formula unit, relative energy 0.0 kJ/mol; a = 5.307 Å, b = 6.265 Å, c = 11.736 Å
   Y (0.000, 0.000, 0.174): 2 Bi at 3.13 Å, 10 Mg at 3.27–3.36 Å
   Mg (0.000, 0.249, 0.421): 8 Mg at 3.11–3.26 Å, 2 Y at 3.29–3.36 Å, 2 Bi at 3.30–3.35 Å
   Mg (0.500, 0.756, 0.071): 8 Mg at 3.06–3.47 Å, 2 Y at 3.29 Å, 2 Bi at 3.31 Å
   Mg (0.500, 0.000, 0.337): 10 Mg at 3.13–3.47 Å, 2 Y at 3.27 Å
   Mg (0.500, 0.500, 0.333): 10 Mg at 3.13–3.46 Å, 2 Bi at 3.28 Å
   Bi (0.000, 0.500, 0.169): 2 Y at 3.13 Å, 10 Mg at 3.28–3.35 Å